Crystal structures (calculated, ±0.05 eV per atom)

### Li2Fe2S3
Space group C2/c (No. 15), 56 atoms in the conventional cell
Cell: a = 13.602 Å, b = 12.347 Å, c = 6.296 Å, β = 110.24 °
Li ×8 at 0.7960 0.4274 0.7014; neighbours 4 S at 2.35–2.44 Å
Li ×8 at 0.8311 0.7500 0.7389; neighbours 4 S at 2.40–2.54 Å
Fe ×8 at 0.0701 0.0935 0.6642; neighbours 4 S at 2.30–2.39 Å, 1 Fe at 2.50 Å
Fe ×4 at 0.0000 0.6839 0.2500; neighbours 4 S at 2.38–2.42 Å, 1 Fe at 2.52 Å
Fe ×4 at 0.0000 0.4801 0.2500; neighbours 4 S at 2.36–2.41 Å, 1 Fe at 2.52 Å
S ×8 at 0.8856 0.5809 0.9327; neighbours 3 Fe at 2.36–2.42 Å, 3 Li at 2.40–2.44 Å
S ×8 at 0.8675 0.2601 0.8921; neighbours 2 Fe at 2.30–2.38 Å, 3 Li at 2.40–2.54 Å
S ×8 at 0.6119 0.4199 0.5608; neighbours 2 Li at 2.35–2.43 Å, 3 Fe at 2.37–2.39 Å
Volume 124.0 Å³ per formula unit, formation energy -6.09 eV per formula unit

### EuCoGe3
Space group I4mm (No. 107), 10 atoms in the conventional cell
Cell: a = 4.283 Å, c = 9.873 Å
Eu ×2 at 0.5000 0.5000 0.4982; neighbours 12 Ge at 3.11–3.29 Å, 5 Co at 3.38–3.41 Å, 4 Eu at 4.28 Å
Co ×2 at 0.5000 0.5000 0.1562; neighbours 5 Ge at 2.28–2.34 Å, 5 Eu at 3.38–3.41 Å
Ge ×2 at 0.0000 0.0000 0.4257; neighbours 1 Co at 2.28 Å, 4 Ge at 2.75 Å, 4 Eu at 3.11 Å
Ge ×4 at 0.0000 0.5000 0.2515; neighbours 2 Co at 2.34 Å, 2 Ge at 2.75 Å, 4 Eu at 3.24–3.29 Å
Volume 90.6 Å³ per formula unit, formation energy -2.46 eV per formula unit
Same arrangement of atoms: TbRhSi3, LaOsGe3, CeRhSi3, CeFeGe3

### ZnPtF6
Space group R-3 (No. 148), 24 atoms in the conventional cell
Cell: a = 4.943 Å, c = 13.731 Å
Zn ×3 at 0.3333 0.6667 0.1667; neighbours 6 F at 2.02 Å
Pt ×3 at 0.6667 0.3333 0.3333; neighbours 6 F at 1.93 Å
F ×18 at 0.3108 0.3232 0.0816; neighbours 1 Pt at 1.93 Å, 1 Zn at 2.02 Å
Volume 96.8 Å³ per formula unit, formation energy -14.99 eV per formula unit
Same arrangement of atoms: MgSbF6, CdPbF6, TlScF6, PdZrF6

* * *

Crystal structures (±0.03 eV per atom)

Na14Zn5Hf3Si6S6O48
Space group P1 (No. 1), 246 atoms in the conventional cell
Cell: a = 8.924 Å, b = 15.811 Å, c = 21.720 Å, α = 91.27 °, β = 90.30 °, γ = 90.01 °
Na: neighbours 5 to 9 O at 2.20–3.05 Å
Hf: neighbours 6 O at 1.94–2.34 Å
Zn: neighbours 3 to 5 O at 1.86–2.34 Å
Si: neighbours 4 O at 1.58–1.68 Å
S: neighbours 4 O at 1.43–1.53 Å
O: neighbours 0 to 1 Si at 1.58–1.68 Å, 0 to 1 Zn at 1.86–2.34 Å, 0 to 4 Na at 2.20–3.05 Å, 0 to 1 S at 1.43–1.53 Å, 0 to 1 Hf at 1.94–2.34 Å
Volume 1021.3 Å³ per formula unit, formation energy -195.80 eV per formula unit

Li2AlFeO4
Space group Pca2_1 (No. 29), 64 atoms in the conventional cell
Cell: a = 9.913 Å, b = 4.985 Å, c = 14.041 Å
Li ×4 at 0.4911 0.0713 0.4343; neighbours 4 O at 1.91–2.03 Å
Li ×4 at 0.4864 0.5588 0.0634; neighbours 4 O at 1.97–2.09 Å
Li ×4 at 0.7078 0.9249 0.7844; neighbours 3 O at 1.89–2.12 Å
Li ×4 at 0.7019 0.4427 0.6915; neighbours 4 O at 1.96–2.25 Å
Al ×4 at 0.5222 0.0647 0.1895; neighbours 4 O at 1.75–1.76 Å
Al ×4 at 0.7261 0.9681 0.5680; neighbours 4 O at 1.75–1.77 Å
Fe ×4 at 0.5312 0.5570 0.3101; neighbours 4 O at 1.85–1.88 Å
Fe ×4 at 0.7176 0.4653 0.9368; neighbours 4 O at 1.84–1.89 Å
O ×4 at 0.5230 0.2763 0.6964; neighbours 1 Al at 1.76 Å, 1 Fe at 1.88 Å, 2 Li at 1.96–2.04 Å
O ×4 at 0.5156 0.8070 0.8032; neighbours 1 Al at 1.76 Å, 1 Fe at 1.88 Å, 2 Li at 1.94–2.01 Å
O ×4 at 0.5937 0.7739 0.6137; neighbours 2 Al at 1.75 Å, 2 Li at 1.97–2.25 Å
O ×4 at 0.5548 0.2973 0.9151; neighbours 2 Fe at 1.84 Å, 1 Li at 1.91 Å
O ×4 at 0.6938 0.1144 0.1682; neighbours 2 Al at 1.75–1.77 Å, 2 Li at 1.96–2.12 Å
O ×4 at 0.7181 0.5875 0.3178; neighbours 2 Fe at 1.86–1.89 Å, 2 Li at 1.89–2.07 Å
O ×4 at 0.6601 0.2264 0.4952; neighbours 1 Al at 1.77 Å, 1 Fe at 1.89 Å, 2 Li at 2.03 Å
O ×4 at 0.6575 0.7561 0.0109; neighbours 1 Al at 1.76 Å, 1 Fe at 1.88 Å, 2 Li at 2.02–2.09 Å
Volume 86.7 Å³ per formula unit, formation energy -19.48 eV per formula unit

CrP4O12
Space group Pnma (No. 62), 68 atoms in the conventional cell
Cell: a = 9.130 Å, b = 8.991 Å, c = 10.119 Å
Cr ×4 at 0.0146 0.2500 0.7930; neighbours 6 O at 1.96 Å
P ×4 at 0.1890 0.7500 0.6125; neighbours 4 O at 1.49–1.57 Å
P ×8 at 0.2081 0.5494 0.3900; neighbours 4 O at 1.48–1.60 Å
P ×4 at 0.2348 0.2500 0.5165; neighbours 4 O at 1.48–1.58 Å
O ×4 at 0.1081 0.7500 0.7402; neighbours 1 P at 1.49 Å
O ×8 at 0.1062 0.5893 0.2816; neighbours 1 P at 1.48 Å, 1 Cr at 1.97 Å
O ×4 at 0.1065 0.7500 0.0470; neighbours 1 P at 1.48 Å, 1 Cr at 1.96 Å
O ×8 at 0.1432 0.6123 0.5262; neighbours 2 P at 1.57–1.60 Å
O ×8 at 0.1358 0.0948 0.8765; neighbours 1 P at 1.49 Å, 1 Cr at 1.97 Å
O ×4 at 0.1525 0.2500 0.1507; neighbours 1 P at 1.50 Å
O ×8 at 0.1933 0.1204 0.4174; neighbours 2 P at 1.56–1.58 Å
O ×4 at 0.1303 0.2500 0.6285; neighbours 1 P at 1.48 Å, 1 Cr at 1.97 Å
Volume 207.7 Å³ per formula unit, formation energy -37.75 eV per formula unit